## Polymorphs of Dy2Fe17 (calculated, ±7 meV/atom)

1) P6_3/mmc, 257.3 Å³ per formula unit, relative energy 0 meV/atom; a = 8.477 Å, c = 8.268 Å
   Dy (0.000, 0.000, 0.750): 18 Fe at 2.98–3.29 Å, 2 Dy at 4.13 Å
   Dy (0.333, 0.667, 0.250): 20 Fe at 2.95–3.20 Å
   Fe (0.333, 0.667, 0.894): 13 Fe at 2.38–2.76 Å, 1 Dy at 2.95 Å
   Fe (0.500, 0.500, 0.000): 10 Fe at 2.45–2.60 Å, 2 Dy at 3.20 Å
   Fe (0.329, 0.370, 0.750): 11 Fe at 2.44–3.49 Å, 2 Dy at 2.98–3.03 Å
   Fe (0.166, 0.834, 0.017): 9 Fe at 2.45–2.66 Å, 3 Dy at 3.10–3.29 Å
2) R-3m, 257.2 Å³ per formula unit, relative energy 1 meV/atom; a = 8.472 Å, c = 12.413 Å
   Dy (0.667, 0.333, 0.993): 19 Fe at 3.00–3.26 Å, 1 Dy at 3.97 Å
   Fe (0.667, 0.333, 0.237): 13 Fe at 2.39–2.77 Å, 1 Dy at 3.03 Å
   Fe (0.167, 0.833, 0.833): 10 Fe at 2.43–2.60 Å, 2 Dy at 3.26 Å
   Fe (0.628, 0.961, 0.667): 11 Fe at 2.43–3.48 Å, 2 Dy at 3.00 Å
   Fe (0.500, 0.500, 0.844): 9 Fe at 2.45–2.65 Å, 3 Dy at 3.07–3.24 Å

* * *

## Crystal structure (±3 kJ/mol per atom)

### DyGaO3
Space group Pnma (No. 62), 20 atoms in the conventional cell
Cell: a = 5.520 Å, b = 7.524 Å, c = 5.254 Å
Dy ×4 at 0.5654 0.7500 0.4826; neighbours 9 O at 2.24–3.13 Å
Ga ×4 at 0.0000 0.0000 0.5000; neighbours 6 O at 1.97–2.00 Å
O ×4 at 0.0343 0.2500 0.3968; neighbours 2 Ga at 1.97 Å, 3 Dy at 2.24–3.13 Å
O ×8 at 0.1974 0.0532 0.8047; neighbours 2 Ga at 1.98–2.00 Å, 3 Dy at 2.27–2.64 Å
Volume 54.5 Å³ per formula unit, formation energy -1503 kJ/mol

* * *

## Dy4EGa12, E = Ni, Pd and Pt, space group Im-3m (No. 229) (±0.05 eV per atom)

| compound | a (Å) | volume per formula unit (Å³) | energy of formation (eV per formula unit) |
| --- | --- | --- | --- |
| Dy4NiGa12 | 8.477 | 304.5 | -11.25 |
| Dy4PdGa12 | 8.523 | 309.5 | -12.02 |
| Dy4PtGa12 | 8.517 | 309.0 | -12.31 |

* * *

## Crystal structures (±5 kJ/mol per atom)

Dy2GaNbO7
Space group Imma (No. 74), 44 atoms in the conventional cell
Cell: a = 7.092 Å, b = 7.276 Å, c = 10.167 Å
Dy ×4 at 0.2500 0.7500 0.2500; neighbours 8 O at 2.18–2.49 Å
Dy ×4 at 0.0000 0.5000 0.5000; neighbours 8 O at 2.22–2.48 Å
Nb ×4 at 0.5000 0.0000 0.5000; neighbours 6 O at 1.96–1.99 Å
Ga ×4 at 0.2500 0.7500 0.7500; neighbours 6 O at 1.97–2.00 Å
O ×4 at 0.0000 0.2500 0.6257; neighbours 4 Dy at 2.18–2.22 Å
O ×4 at 0.5000 0.2500 0.5805; neighbours 2 Nb at 1.99 Å, 2 Dy at 2.47 Å
O ×4 at 0.0000 0.7500 0.6658; neighbours 2 Ga at 1.97 Å, 2 Dy at 2.48 Å
O ×16 at 0.2952 0.4589 0.3746; neighbours 1 Nb at 1.96 Å, 1 Ga at 2.00 Å, 2 Dy at 2.47–2.49 Å
Volume 131.2 Å³ per formula unit, formation energy -3438 kJ/mol

---

Dy2Ni2Ga
Space group Immm (No. 71), 10 atoms in the conventional cell
Cell: a = 4.157 Å, b = 5.313 Å, c = 8.234 Å
Dy ×4 at 0.5000 0.5000 0.2983; neighbours 6 Ni at 2.83–2.94 Å, 4 Ga at 3.13–3.22 Å, 7 Dy at 3.32–4.16 Å
Ga ×2 at 0.5000 0.0000 0.5000; neighbours 4 Ni at 2.51 Å, 8 Dy at 3.13–3.22 Å
Ni ×4 at 0.5000 0.2343 0.0000; neighbours 2 Ni at 2.49–2.82 Å, 2 Ga at 2.51 Å, 6 Dy at 2.83–2.94 Å
Volume 90.9 Å³ per formula unit, formation energy -290 kJ/mol

---

Dy4Ni10Ga21
Space group C2/m (No. 12), 70 atoms in the conventional cell
Cell: a = 20.682 Å, b = 4.055 Å, c = 15.288 Å, β = 124.77 °
Dy ×4 at 0.2705 0.5000 0.1759; neighbours 11 Ga at 2.86–3.40 Å, 7 Ni at 3.06–3.61 Å, 2 Dy at 4.06 Å
Dy ×4 at 0.1199 0.0000 0.3326; neighbours 11 Ga at 2.85–3.40 Å, 7 Ni at 2.98–3.65 Å, 2 Dy at 4.06 Å
Ga ×4 at 0.8986 0.5000 0.0017; neighbours 4 Ni at 2.36–2.44 Å, 5 Ga at 2.73–2.85 Å, 1 Dy at 2.96 Å
Ga ×4 at 0.3857 0.0000 0.2962; neighbours 3 Ni at 2.46–2.58 Å, 5 Ga at 2.63–2.96 Å, 2 Dy at 2.86 Å
Ga ×4 at 0.2487 0.0000 0.2946; neighbours 3 Ni at 2.44–2.50 Å, 4 Ga at 2.65–2.91 Å, 3 Dy at 2.92–3.03 Å
Ga ×4 at 0.0062 0.0000 0.0905; neighbours 4 Ni at 2.51–2.71 Å, 6 Ga at 2.63–2.88 Å, 1 Dy at 3.05 Å
Ga ×4 at 0.1262 0.5000 0.1942; neighbours 4 Ni at 2.50–2.55 Å, 5 Ga at 2.73–2.91 Å, 3 Dy at 2.99–3.15 Å
Ga ×4 at 0.9352 0.0000 0.2047; neighbours 5 Ni at 2.51–2.56 Å, 6 Ga at 2.79–2.98 Å, 2 Dy at 3.15–3.17 Å
Ga ×4 at 0.0404 0.5000 0.3683; neighbours 3 Ni at 2.44–2.57 Å, 5 Ga at 2.58–2.98 Å, 2 Dy at 2.85 Å
Ga ×4 at 0.3827 0.5000 0.4470; neighbours 3 Ni at 2.34–2.51 Å, 2 Ga at 2.90 Å, 2 Dy at 3.40 Å
Ga ×2 at 0.5000 0.0000 0.5000; neighbours 4 Ni at 2.46 Å, 8 Ga at 2.58–2.90 Å
Ga ×4 at 0.2975 0.0000 0.4971; neighbours 3 Ni at 2.47–2.50 Å, 4 Ga at 2.65–2.86 Å, 3 Dy at 2.96–3.05 Å
Ga ×4 at 0.7998 0.0000 0.9968; neighbours 4 Ni at 2.48–2.60 Å, 5 Ga at 2.79–2.93 Å, 3 Dy at 2.97–3.12 Å
Ni ×4 at 0.9762 0.0000 0.3943; neighbours 9 Ga at 2.46–2.58 Å, 1 Ni at 2.79 Å, 2 Dy at 3.59–3.61 Å
Ni ×4 at 0.8470 0.5000 0.1112; neighbours 7 Ga at 2.44–2.55 Å, 1 Ni at 2.72 Å, 3 Dy at 3.06–3.61 Å
Ni ×4 at 0.2499 0.5000 0.3847; neighbours 7 Ga at 2.34–2.55 Å, 4 Dy at 3.09–3.56 Å
Ni ×4 at 0.1329 0.0000 0.1042; neighbours 8 Ga at 2.44–2.71 Å, 3 Dy at 3.14–3.65 Å
Ni ×4 at 0.0018 0.5000 0.1849; neighbours 7 Ga at 2.36–2.56 Å, 1 Ni at 2.72 Å, 2 Dy at 2.98 Å
Volume 526.7 Å³ per formula unit, formation energy -1987 kJ/mol

* * *

## Crystal structure

Dy2Mn12Ga5
Space group P6_3/mmc (No. 194), 38 atoms in the conventional cell
Cell: a = 8.810 Å, c = 8.726 Å
Dy ×2 at 0.0000 0.0000 0.7500; neighbours 18 Mn at 3.00–3.30 Å, 2 Dy at 4.36 Å
Dy ×2 at 0.6667 0.3333 0.2500; neighbours 12 Mn at 3.07–3.40 Å, 8 Ga at 3.11–3.35 Å
Mn ×12 at 0.3516 0.0237 0.7500; neighbours 4 Ga at 2.60–3.02 Å, 7 Mn at 2.63–3.31 Å, 2 Dy at 3.00–3.07 Å
Mn ×12 at 0.8416 0.6831 0.0082; neighbours 6 Mn at 2.42–2.68 Å, 3 Ga at 2.61–2.85 Å, 3 Dy at 3.21–3.40 Å
Ga ×4 at 0.6667 0.3333 0.8931; neighbours 4 Ga at 2.50–2.71 Å, 9 Mn at 2.85–3.02 Å, 1 Dy at 3.11 Å
Ga ×6 at 0.5000 0.0000 0.0000; neighbours 8 Mn at 2.60 Å, 2 Ga at 2.71 Å, 2 Dy at 3.35 Å
Volume 293.3 Å³ per formula unit, formation energy -203 kJ/mol

* * *

## Polymorphs of DyMnGa (±7 meV/atom)

1) P-62m, 59.2 Å³ per formula unit, relative energy 124 meV/atom; a = 7.744 Å, c = 3.419 Å
   Dy (0.620, 0.000, 0.000): 5 Mn at 2.94–2.96 Å, 6 Ga at 3.08–3.16 Å, 6 Dy at 3.42–4.19 Å
   Mn (0.333, 0.667, 0.500): 3 Ga at 2.77 Å, 6 Dy at 2.96 Å, 2 Mn at 3.42 Å
   Mn (0.000, 0.000, 0.000): 6 Ga at 2.82 Å, 3 Dy at 2.94 Å, 2 Mn at 3.42 Å
   Ga (0.289, 0.000, 0.500): 4 Mn at 2.77–2.82 Å, 6 Dy at 3.08–3.16 Å
2) Amm2, 59.8 Å³ per formula unit, relative energy 165 meV/atom; a = 3.981 Å, b = 12.492 Å, c = 7.221 Å
   Dy (0.500, 0.204, 0.674): 5 Ga at 2.95–3.23 Å, 6 Mn at 2.95–3.24 Å, 6 Dy at 3.78–3.98 Å
   Dy (0.500, 0.000, 0.061): 5 Ga at 2.93–3.29 Å, 6 Mn at 2.94–3.22 Å, 6 Dy at 3.78–3.98 Å
   Mn (0.000, 0.334, 0.474): 2 Ga at 2.72 Å, 1 Mn at 2.81 Å, 6 Dy at 2.94–2.98 Å
   Mn (0.000, 0.000, 0.710): 4 Ga at 2.65–3.09 Å, 2 Mn at 2.81 Å, 6 Dy at 3.22–3.24 Å
   Ga (0.500, 0.000, 0.467): 2 Mn at 2.65 Å, 4 Ga at 2.71 Å, 3 Dy at 2.93–2.95 Å
   Ga (0.000, 0.130, 0.346): 2 Ga at 2.71 Å, 3 Mn at 2.72–3.09 Å, 6 Dy at 3.14–3.29 Å
3) P-62m, 61.2 Å³ per formula unit, relative energy 0 meV/atom; a = 7.058 Å, c = 4.254 Å
   Dy (0.423, 0.000, 0.000): 5 Ga at 2.98 Å, 6 Mn at 3.21–3.35 Å, 6 Dy at 3.65–4.25 Å
   Mn (0.763, 0.000, 0.500): 4 Ga at 2.71–2.75 Å, 2 Mn at 2.90 Å, 6 Dy at 3.21–3.35 Å
   Ga (0.333, 0.667, 0.500): 3 Mn at 2.75 Å, 6 Dy at 3.00 Å
   Ga (0.000, 0.000, 0.000): 6 Mn at 2.71 Å, 3 Dy at 2.98 Å